## Crystal structures (calculated, ±0.03 eV/atom)

In2WO6
Space group Pbca (No. 61), 72 atoms in the conventional cell
Cell: a = 5.367 Å, b = 15.557 Å, c = 10.170 Å
In ×8 at 0.9306 0.9319 0.6389; neighbours 7 O at 2.10–2.58 Å
In ×8 at 0.9793 0.7678 0.8537; neighbours 7 O at 2.13–2.59 Å
W ×8 at 0.4107 0.8848 0.3812; neighbours 6 O at 1.78–2.13 Å
O ×8 at 0.9482 0.9798 0.2186; neighbours 1 W at 1.81 Å, 2 In at 2.10–2.58 Å
O ×8 at 0.1352 0.9338 0.4601; neighbours 1 W at 1.85 Å, 2 In at 2.12–2.35 Å
O ×8 at 0.1312 0.8985 0.9903; neighbours 1 W at 1.78 Å, 2 In at 2.14–2.59 Å
O ×8 at 0.7120 0.8527 0.7694; neighbours 4 In at 2.13–2.21 Å
O ×8 at 0.6905 0.8265 0.2685; neighbours 2 W at 2.10–2.13 Å, 2 In at 2.23–2.30 Å
O ×8 at 0.8264 0.7710 0.0473; neighbours 1 W at 1.97 Å, 2 In at 2.13–2.20 Å
Volume 106.1 Å³ per formula unit, formation energy -2.029 eV/atom

YbInO3
Space group Amm2 (No. 38), 10 atoms in the conventional cell
Cell: a = 3.513 Å, b = 4.166 Å, c = 10.686 Å
Yb ×2 at 0.5000 0.0000 0.3450; neighbours 6 O at 2.20–2.29 Å
In ×2 at 0.0000 0.5000 0.5319; neighbours 5 O at 2.02–2.15 Å
O ×2 at 0.0000 0.5000 0.7205; neighbours 1 In at 2.02 Å, 2 Yb at 2.20 Å
O ×2 at 0.5000 0.5000 0.4183; neighbours 2 In at 2.14 Å, 2 Yb at 2.23 Å
O ×2 at 0.0000 0.0000 0.4823; neighbours 2 In at 2.15 Å, 2 Yb at 2.29 Å
Volume 78.2 Å³ per formula unit, formation energy -2.706 eV/atom

Zn4In2O7
Space group P6_3/mmc (No. 194), 26 atoms in the conventional cell
Cell: a = 3.373 Å, c = 32.943 Å
Zn ×4 at 0.6667 0.3333 0.9096; neighbours 4 O at 1.95–2.03 Å
Zn ×4 at 0.0000 0.0000 0.8333; neighbours 4 O at 1.96–2.03 Å
In ×2 at 0.0000 0.0000 0.0000; neighbours 6 O at 2.20 Å
In ×2 at 0.6667 0.3333 0.7500; neighbours 5 O at 1.95–2.17 Å
O ×4 at 0.0000 0.0000 0.8927; neighbours 4 Zn at 1.96–2.03 Å
O ×4 at 0.6667 0.3333 0.9689; neighbours 1 Zn at 1.95 Å, 3 In at 2.20 Å
O ×4 at 0.6667 0.3333 0.8160; neighbours 3 Zn at 2.03 Å, 1 In at 2.17 Å
O ×2 at 0.0000 0.0000 0.7500; neighbours 3 In at 1.95 Å
Volume 162.3 Å³ per formula unit, formation energy -1.791 eV/atom

Zn3In2O6
Space group P2_1/m (No. 11), 44 atoms in the conventional cell
Cell: a = 5.822 Å, b = 6.729 Å, c = 14.051 Å, β = 97.92 °
Zn ×4 at 0.8654 0.0010 0.5901; neighbours 5 O at 1.93–2.26 Å
Zn ×4 at 0.7402 0.5031 0.2136; neighbours 4 O at 1.97–2.01 Å
Zn ×2 at 0.7688 0.2500 0.7873; neighbours 4 O at 1.96–2.01 Å
Zn ×2 at 0.3552 0.7500 0.5905; neighbours 5 O at 1.93–2.25 Å
In ×2 at 0.0000 0.0000 0.0000; neighbours 6 O at 2.18–2.24 Å
In ×2 at 0.3693 0.2500 0.5988; neighbours 5 O at 2.00–2.76 Å
In ×2 at 0.2465 0.2500 0.2336; neighbours 5 O at 2.07–2.32 Å
In ×2 at 0.5016 0.2500 0.0018; neighbours 6 O at 2.19–2.23 Å
O ×2 at 0.4229 0.2500 0.7509; neighbours 3 Zn at 2.01 Å, 1 In at 2.12 Å
O ×2 at 0.3038 0.2500 0.4003; neighbours 3 Zn at 1.97 Å, 2 In at 2.32–2.76 Å
O ×2 at 0.1940 0.2500 0.0799; neighbours 4 In at 2.14–2.24 Å
O ×4 at 0.3081 0.0034 0.9277; neighbours 1 Zn at 1.97 Å, 3 In at 2.18 Å
O ×4 at 0.9229 0.4871 0.7452; neighbours 3 Zn at 1.96–2.16 Å, 1 In at 2.07 Å
O ×4 at 0.1889 0.9984 0.5723; neighbours 3 Zn at 1.93–2.26 Å, 1 In at 2.00 Å
O ×2 at 0.8124 0.2500 0.9284; neighbours 1 Zn at 1.96 Å, 3 In at 2.18–2.20 Å
O ×2 at 0.3937 0.7500 0.7468; neighbours 3 Zn at 1.98–2.18 Å, 1 In at 2.07 Å
O ×2 at 0.6973 0.2500 0.5714; neighbours 3 Zn at 1.94–2.25 Å, 1 In at 2.00 Å
Volume 136.3 Å³ per formula unit, formation energy -1.832 eV/atom

ZnIn2O4
Space group Fd-3m (No. 227), 56 atoms in the conventional cell, origin choice 2
Cell: a = 8.881 Å
Zn ×8 at 0.6250 0.1250 0.1250; neighbours 4 O at 2.02 Å
In ×16 at 0.2500 0.7500 0.5000; neighbours 6 O at 2.16 Å
O ×32 at 0.7565 0.2565 0.2565; neighbours 1 Zn at 2.02 Å, 3 In at 2.16 Å
Volume 87.5 Å³ per formula unit, formation energy -1.872 eV/atom
Same arrangement of atoms: ZnSc2Se4, MgEu2S4, ZnGa2O4, ZnGa2S4

Zn3In2O6
Space group R3m (No. 160), 33 atoms in the conventional cell
Cell: a = 3.392 Å, c = 41.633 Å
Zn ×3 at 0.6667 0.3333 0.5956; neighbours 4 O at 1.94–2.04 Å
Zn ×3 at 0.3333 0.6667 0.4048; neighbours 4 O at 1.97–2.03 Å
Zn ×3 at 0.6667 0.3333 0.4646; neighbours 4 O at 1.97–2.03 Å
In ×3 at 0.6667 0.3333 0.3336; neighbours 6 O at 2.20 Å
In ×3 at 0.3333 0.6667 0.5298; neighbours 5 O at 1.96–2.18 Å
O ×3 at 0.3333 0.6667 0.5816; neighbours 3 Zn at 2.04 Å, 1 In at 2.16 Å
O ×3 at 0.6667 0.3333 0.4173; neighbours 4 Zn at 1.97–2.03 Å
O ×3 at 0.6667 0.3333 0.5287; neighbours 3 In at 1.96 Å
O ×3 at 0.3333 0.6667 0.4774; neighbours 3 Zn at 2.03 Å, 1 In at 2.18 Å
O ×3 at 0.6667 0.3333 0.6422; neighbours 1 Zn at 1.94 Å, 3 In at 2.21 Å
O ×3 at 0.3333 0.6667 0.3576; neighbours 1 Zn at 1.97 Å, 3 In at 2.20 Å
Volume 138.3 Å³ per formula unit, formation energy -1.792 eV/atom

* * *

## Crystal structures (±0.05 eV per atom)

### TlInP2S6
Space group P2_1 (No. 4), 20 atoms in the conventional cell
Cell: a = 6.483 Å, b = 9.478 Å, c = 8.183 Å, β = 95.42 °
Tl ×2 at 0.1624 0.2431 0.4412; neighbours 6 S at 3.20–3.39 Å
In ×2 at 0.3041 0.5641 0.9906; neighbours 5 S at 2.52–2.61 Å
P ×2 at 0.3135 0.7075 0.3171; neighbours 3 S at 1.97–2.06 Å, 1 P at 2.25 Å
P ×2 at 0.2128 0.8872 0.1491; neighbours 3 S at 2.03–2.05 Å, 1 P at 2.25 Å
S ×2 at 0.4137 0.0482 0.2074; neighbours 1 P at 2.03 Å, 1 In at 2.56 Å, 1 Tl at 3.21 Å
S ×2 at 0.3264 0.7860 0.5402; neighbours 1 P at 1.97 Å, 2 Tl at 3.21–3.33 Å
S ×2 at 0.2111 0.8179 0.9143; neighbours 1 P at 2.03 Å, 1 In at 2.54 Å
S ×2 at 0.0973 0.5553 0.2463; neighbours 1 P at 2.06 Å, 1 In at 2.59 Å, 1 Tl at 3.37 Å
S ×2 at 0.0694 0.4389 0.7734; neighbours 1 P at 2.05 Å, 1 In at 2.52 Å, 1 Tl at 3.39 Å
S ×2 at 0.5777 0.6418 0.2273; neighbours 1 P at 2.02 Å, 1 In at 2.61 Å, 1 Tl at 3.20 Å
Volume 250.3 Å³ per formula unit, formation energy -4.08 eV per formula unit

### Sc3InP4
Space group R3m (No. 160), 24 atoms in the conventional cell
Cell: a = 4.166 Å, c = 40.833 Å
Sc ×3 at 0.0000 0.0000 0.0002; neighbours 4 P at 2.55–2.56 Å, 9 Sc at 4.17 Å
Sc ×3 at 0.0000 0.0000 0.2500; neighbours 4 P at 2.55 Å, 12 Sc at 4.16–4.17 Å
Sc ×3 at 0.3333 0.6667 0.1670; neighbours 4 P at 2.55 Å, 9 Sc at 4.16 Å
In ×3 at 0.6667 0.3333 0.0831; neighbours 4 P at 2.55 Å
P ×3 at 0.6667 0.3333 0.2708; neighbours 4 Sc at 2.55 Å
P ×3 at 0.0000 0.0000 0.1874; neighbours 4 Sc at 2.55 Å
P ×3 at 0.3333 0.6667 0.1043; neighbours 3 In at 2.56 Å, 1 Sc at 2.56 Å
P ×3 at 0.6667 0.3333 0.0206; neighbours 3 Sc at 2.55 Å, 1 In at 2.55 Å
Volume 204.6 Å³ per formula unit, formation energy -6.87 eV per formula unit

### In2P3Se9
Space group P-1 (No. 2), 56 atoms in the conventional cell
Cell: a = 7.573 Å, b = 11.013 Å, c = 17.355 Å, α = 96.13 °, β = 91.07 °, γ = 104.04 °
In ×2 at 0.1742 0.6479 0.8229; neighbours 6 Se at 2.70–2.87 Å
In ×2 at 0.3235 0.1493 0.6762; neighbours 6 Se at 2.71–2.88 Å
In ×2 at 0.4880 0.6775 0.5089; neighbours 6 Se at 2.67–2.83 Å
In ×2 at 0.0100 0.1779 0.9907; neighbours 6 Se at 2.67–2.82 Å
P ×2 at 0.8628 0.4753 0.9692; neighbours 3 Se at 2.17–2.21 Å, 1 P at 2.24 Å
P ×2 at 0.4767 0.5197 0.6927; neighbours 3 Se at 2.17–2.22 Å, 1 P at 2.23 Å
P ×2 at 0.1948 0.4590 0.6391; neighbours 3 Se at 2.17–2.23 Å, 1 P at 2.23 Å
P ×2 at 0.3622 0.9675 0.4698; neighbours 3 Se at 2.17–2.21 Å, 1 P at 2.24 Å
P ×2 at 0.9742 0.0368 0.1926; neighbours 3 Se at 2.17–2.22 Å, 1 P at 2.23 Å
P ×2 at 0.6926 0.9852 0.1388; neighbours 3 Se at 2.17–2.23 Å, 1 P at 2.23 Å
Se ×2 at 0.2713 0.7036 0.9860; neighbours 1 P at 2.21 Å, 2 In at 2.77–2.87 Å
Se ×2 at 0.9015 0.4428 0.8460; neighbours 1 P at 2.17 Å, 1 In at 2.74 Å
Se ×2 at 0.6022 0.3634 0.6520; neighbours 1 P at 2.22 Å, 2 In at 2.83 Å
Se ×2 at 0.7209 0.6155 0.0152; neighbours 1 P at 2.18 Å, 1 In at 2.67 Å
Se ×2 at 0.6066 0.7030 0.6578; neighbours 1 P at 2.17 Å, 1 In at 2.68 Å
Se ×2 at 0.4446 0.5247 0.8168; neighbours 1 P at 2.17 Å, 1 In at 2.71 Å
Se ×2 at 0.2331 0.4503 0.5119; neighbours 1 P at 2.23 Å, 2 In at 2.77–2.82 Å
Se ×2 at 0.0619 0.2810 0.6789; neighbours 1 P at 2.17 Å, 1 In at 2.72 Å
Se ×2 at 0.9340 0.3882 0.3288; neighbours 1 P at 2.17 Å, 1 In at 2.70 Å
Se ×2 at 0.7773 0.2014 0.4803; neighbours 1 P at 2.18 Å, 1 In at 2.67 Å
Se ×2 at 0.3965 0.9653 0.3460; neighbours 1 P at 2.17 Å, 1 In at 2.73 Å
Se ×2 at 0.1032 0.8844 0.1587; neighbours 1 P at 2.17 Å, 1 In at 2.68 Å
Se ×2 at 0.2286 0.1180 0.5126; neighbours 1 P at 2.21 Å, 2 In at 2.77–2.88 Å
Se ×2 at 0.1030 0.2201 0.1514; neighbours 1 P at 2.22 Å, 2 In at 2.82–2.85 Å
Se ×2 at 0.9411 0.0649 0.3166; neighbours 1 P at 2.17 Å, 1 In at 2.72 Å
Se ×2 at 0.7323 0.9628 0.0118; neighbours 1 P at 2.23 Å, 2 In at 2.77–2.82 Å
Se ×2 at 0.5639 0.8009 0.1721; neighbours 1 P at 2.17 Å, 1 In at 2.71 Å
Se ×2 at 0.4384 0.8658 0.8232; neighbours 1 P at 2.17 Å, 1 In at 2.72 Å
Volume 348.7 Å³ per formula unit, formation energy -4.74 eV per formula unit